AX2, space group Fd-3m: formation energy in eV per formula unit (computed, ±0.05 eV per atom)

| A \ X | Os | Ir | Pt |
| --- | --- | --- | --- |
| La | 0.11 | -1.93 | -3.08 |
| Ce | -0.64 |  | -3.25 |
| Pr | -0.29 |  | -3.25 |
| Tb |  | -2.34 | -3.33 |
| Tm |  | -2.40 | -3.34 |